Relaxed crystal structures (computed, ±0.7 kcal/mol per atom)

LiV2OF5
Space group P1 (No. 1), 108 atoms in the conventional cell
Cell: a = 8.970 Å, b = 9.052 Å, c = 16.831 Å, α = 83.93 °, β = 81.86 °, γ = 63.92 °
Li: neighbours 2 to 5 F at 1.86–2.35 Å, 1 to 2 O at 1.90–2.45 Å
V: neighbours 1 O at 1.76–1.88 Å, 5 F at 1.89–2.11 Å
O: neighbours 2 V at 1.76–1.88 Å, 0 to 2 Li at 1.90–2.45 Å
F: neighbours 2 V at 1.89–2.11 Å, 0 to 2 Li at 1.86–2.35 Å
Volume 101.1 Å³ per formula unit, formation energy -625 kcal/mol

Li7VO4F2
Space group P1 (No. 1), 28 atoms in the conventional cell
Cell: a = 5.545 Å, b = 5.831 Å, c = 9.286 Å, α = 100.03 °, β = 97.43 °, γ = 117.97 °
Li ×1 at 0.3061 0.3581 0.2281; neighbours 2 O at 1.87–1.88 Å, 2 F at 1.93–1.99 Å
Li ×1 at 0.4523 0.8907 0.8451; neighbours 1 F at 1.79 Å, 3 O at 1.94–2.01 Å
Li ×1 at 0.2323 0.7390 0.3448; neighbours 2 F at 1.90–1.96 Å, 2 O at 1.92–1.97 Å
Li ×1 at 0.7955 0.8187 0.1935; neighbours 3 F at 1.87–2.12 Å, 1 O at 1.92 Å
Li ×1 at 0.7618 0.6965 0.4518; neighbours 2 F at 1.84–2.03 Å, 2 O at 1.96–1.98 Å
Li ×1 at 0.7707 0.3425 0.0586; neighbours 1 F at 1.91 Å, 3 O at 1.97–2.18 Å
Li ×1 at 0.1336 0.1140 0.6986; neighbours 1 F at 1.85 Å, 3 O at 1.93–2.00 Å
Li ×1 at 0.2516 0.7698 0.0710; neighbours 1 F at 1.91 Å, 3 O at 1.93–2.07 Å
Li ×1 at 0.2998 0.1968 0.4517; neighbours 3 O at 1.89–1.94 Å, 1 F at 2.04 Å
Li ×1 at 0.4556 0.5121 0.9423; neighbours 1 F at 1.97 Å, 4 O at 2.00–2.29 Å
Li ×1 at 0.5863 0.0626 0.5881; neighbours 3 O at 1.93–1.97 Å, 1 F at 2.12 Å
Li ×1 at 0.7370 0.1928 0.2881; neighbours 2 F at 1.91–1.96 Å, 2 O at 1.99–2.15 Å
Li ×1 at 0.6421 0.6058 0.7196; neighbours 4 O at 1.89–2.13 Å
Li ×1 at 0.9641 0.4089 0.8405; neighbours 4 O at 1.90–2.11 Å
V ×1 at 0.9508 0.0179 0.9537; neighbours 4 O at 1.89–2.02 Å, 1 F at 2.14 Å
V ×1 at 0.0853 0.5442 0.5682; neighbours 4 O at 1.86–1.95 Å
O ×1 at 0.2655 0.5084 0.7414; neighbours 1 V at 1.88 Å, 5 Li at 1.91–2.01 Å
O ×1 at 0.6401 0.9590 0.0601; neighbours 6 Li at 1.92–2.29 Å, 1 V at 2.02 Å
O ×1 at 0.6971 0.4124 0.5535; neighbours 4 Li at 1.89–1.96 Å, 1 V at 1.89 Å
O ×1 at 0.8610 0.6514 0.9383; neighbours 5 Li at 1.90–2.18 Å, 1 V at 1.93 Å
O ×1 at 0.1482 0.3986 0.0512; neighbours 5 Li at 1.87–2.11 Å, 1 V at 1.93 Å
O ×1 at 0.1452 0.4024 0.3897; neighbours 1 V at 1.86 Å, 4 Li at 1.88–1.99 Å
O ×1 at 0.7794 0.0068 0.7606; neighbours 1 V at 1.89 Å, 5 Li at 1.94–2.03 Å
O ×1 at 0.1746 0.8926 0.5344; neighbours 5 Li at 1.92–1.98 Å, 1 V at 1.95 Å
F ×1 at 0.6282 0.8973 0.3767; neighbours 5 Li at 1.84–2.12 Å
F ×1 at 0.2069 0.9858 0.2337; neighbours 5 Li at 1.91–2.04 Å
F ×1 at 0.3286 0.1246 0.8788; neighbours 3 Li at 1.79–1.97 Å, 1 V at 2.14 Å
F ×1 at 0.7003 0.4904 0.2378; neighbours 5 Li at 1.87–2.03 Å
Volume 126.7 Å³ per formula unit, formation energy -782 kcal/mol

LiV4O5F7
Space group P1 (No. 1), 17 atoms in the conventional cell
Cell: a = 4.998 Å, b = 5.012 Å, c = 9.434 Å, α = 77.01 °, β = 75.41 °, γ = 61.57 °
Li ×1 at 0.6273 0.0806 0.4988; neighbours 3 F at 1.88–2.02 Å, 3 O at 1.98–2.36 Å
V ×1 at 0.0753 0.0304 0.9908; neighbours 2 O at 1.64–2.01 Å, 4 F at 1.89–2.03 Å
V ×1 at 0.4510 0.4576 0.7525; neighbours 3 O at 1.62–2.14 Å, 3 F at 1.90–1.98 Å
V ×1 at 0.9899 0.3897 0.4879; neighbours 3 O at 1.67–2.00 Å, 3 F at 2.01–2.10 Å
V ×1 at 0.6236 0.8445 0.2569; neighbours 2 O at 1.66–1.86 Å, 4 F at 1.92–2.09 Å
O ×1 at 0.6827 0.5097 0.3571; neighbours 2 V at 1.66–2.00 Å, 1 Li at 2.36 Å
O ×1 at 0.2978 0.1807 0.8870; neighbours 2 V at 1.64–1.96 Å
O ×1 at 0.2076 0.7509 0.8373; neighbours 2 V at 1.62–2.01 Å
O ×1 at 0.8499 0.1723 0.6129; neighbours 2 V at 1.67–2.14 Å, 1 Li at 1.98 Å
O ×1 at 0.3225 0.1414 0.3741; neighbours 2 V at 1.79–1.86 Å, 1 Li at 2.02 Å
F ×1 at 0.6288 0.7191 0.6170; neighbours 1 Li at 1.90 Å, 2 V at 1.98–2.10 Å
F ×1 at 0.3554 0.8616 0.1367; neighbours 2 V at 1.92–1.97 Å
F ×1 at 0.9410 0.7963 0.3757; neighbours 1 Li at 1.88 Å, 2 V at 2.01–2.06 Å
F ×1 at 0.7479 0.3056 0.8785; neighbours 2 V at 1.90–1.94 Å
F ×1 at 0.7504 0.1895 0.1489; neighbours 2 V at 1.89–2.09 Å
F ×1 at 0.2632 0.4187 0.6032; neighbours 2 V at 1.97–2.02 Å, 1 Li at 2.02 Å
F ×1 at 0.9497 0.6935 0.0877; neighbours 2 V at 1.96–2.03 Å
Volume 199.6 Å³ per formula unit, formation energy -1061 kcal/mol

* * *

Crystal structures of LiV3OF11 (±10 kJ/mol)

A) P1, 193.2 Å³ per formula unit, energy above the lowest 43.4 kJ/mol
   Li: 4 to 5 F at 1.84–2.29 Å, 0 to 1 O at 1.96 Å
   V: 0 to 1 O at 1.60–2.17 Å, 5 to 6 F at 1.69–2.21 Å
   O: 1 to 2 V at 1.60–2.17 Å, 0 to 1 Li at 1.96 Å
   F: 1 to 2 V at 1.69–2.21 Å, 0 to 1 Li at 1.84–2.29 Å
B) P2_1, 192.4 Å³ per formula unit, energy above the lowest 0.0 kJ/mol
   Li: 4 F at 1.84–1.92 Å
   V: 5 to 6 F at 1.69–2.18 Å, 0 to 1 O at 1.65–1.91 Å
   O: 2 V at 1.65–1.91 Å
   F: 1 to 2 V at 1.69–2.18 Å, 0 to 2 Li at 1.84–1.92 Å
C) P1, 185.4 Å³ per formula unit, energy above the lowest 20.6 kJ/mol
   Li: 5 F at 1.90–2.37 Å, 1 O at 2.02–2.10 Å
   V: 5 to 6 F at 1.68–2.18 Å, 0 to 1 O at 1.64–1.93 Å
   O: 1 to 2 V at 1.64–1.93 Å, 0 to 2 Li at 2.02–2.10 Å
   F: 1 to 2 V at 1.68–2.18 Å, 0 to 2 Li at 1.90–2.37 Å
D) P1, 215.5 Å³ per formula unit, energy above the lowest 21.9 kJ/mol
   Li: 3 to 4 F at 1.76–1.91 Å, 0 to 1 O at 1.98 Å
   V: 0 to 2 O at 1.59–2.13 Å, 4 to 6 F at 1.70–2.09 Å
   O: 1 to 2 V at 1.59–2.13 Å, 0 to 1 Li at 1.98 Å
   F: 1 to 2 V at 1.70–2.09 Å, 0 to 1 Li at 1.76–1.91 Å

* * *

Crystal structures of NaVF3 (±0.8 kcal/mol)

a) Pnma, 60.0 Å³ per formula unit, energy above the lowest 0.0 kcal/mol; a = 5.660 Å, b = 7.814 Å, c = 5.431 Å
   Na (0.059, 0.750, 0.983): 8 F at 2.26–2.80 Å
   V (0.500, 0.500, 0.000): 6 F at 2.07 Å
   F (0.449, 0.750, 0.118): 2 V at 2.08 Å, 2 Na at 2.26–2.32 Å
   F (0.304, 0.562, 0.692): 2 V at 2.07 Å, 3 Na at 2.27–2.80 Å

b) Pm-3m, 67.1 Å³ per formula unit, energy above the lowest 12.4 kcal/mol; a = 4.063 Å
   Na (0.000, 0.000, 0.000): 12 F at 2.87 Å
   V (0.500, 0.500, 0.500): 6 F at 2.03 Å
   F (0.000, 0.500, 0.500): 2 V at 2.03 Å, 4 Na at 2.87 Å

* * *

Crystal structures of Li2MnVP2O8F2 (±7 meV/atom)

a) P-1, 170.6 Å³ per formula unit, relative energy 5 meV/atom
   Li: 1 F at 1.81–1.87 Å, 4 O at 2.00–2.22 Å
   Mn: 4 O at 1.89–1.99 Å, 2 F at 2.02–2.05 Å
   V: 4 O at 1.92–2.00 Å, 2 F at 1.99 Å
   P: 4 O at 1.51–1.55 Å
   O: 1 P at 1.51–1.55 Å, 0 to 1 V at 1.92–2.00 Å, 0 to 1 Mn at 1.89–1.99 Å, 0 to 2 Li at 2.00–2.22 Å
   F: 1 Li at 1.81–1.87 Å, 0 to 2 V at 1.99 Å, 0 to 2 Mn at 2.02–2.05 Å
b) P-1, 171.4 Å³ per formula unit, relative energy 0 meV/atom
   Li: 1 F at 1.85 Å, 4 O at 2.02–2.19 Å
   Mn: 4 O at 1.91 Å, 2 F at 2.11 Å
   V: 2 F at 1.93 Å, 4 O at 1.94–2.03 Å
   P: 4 O at 1.52–1.54 Å
   O: 1 P at 1.52–1.54 Å, 0 to 1 V at 1.94–2.03 Å, 0 to 2 Li at 2.02–2.19 Å, 0 to 1 Mn at 1.91 Å
   F: 1 Li at 1.85 Å, 1 V at 1.93 Å, 1 Mn at 2.11 Å
c) P1, 185.4 Å³ per formula unit, relative energy 528 meV/atom
   Li: 0 to 2 F at 1.84–2.27 Å, 2 to 4 O at 1.90–2.23 Å
   Mn: 2 F at 2.01–2.11 Å, 4 to 5 O at 2.12–2.41 Å
   V: 4 O at 1.61–2.27 Å, 2 F at 1.96–2.13 Å
   P: 3 O at 1.47–1.64 Å, 1 P at 2.22–2.24 Å
   O: 0 to 1 O at 1.44–1.47 Å, 0 to 1 V at 1.61–2.27 Å, 0 to 2 Li at 1.90–2.23 Å, 0 to 1 Mn at 2.12–2.41 Å, 0 to 1 P at 1.47–1.64 Å
   F: 0 to 2 V at 1.96–2.13 Å, 1 Li at 1.84–2.27 Å, 0 to 2 Mn at 2.01–2.11 Å
d) P1, 171.0 Å³ per formula unit, relative energy 2 meV/atom
   Li: 1 F at 1.81–1.88 Å, 4 O at 1.99–2.25 Å
   Mn: 4 O at 1.89–1.97 Å, 2 F at 2.04–2.11 Å
   V: 2 F at 1.96–2.00 Å, 4 O at 1.92–2.00 Å
   P: 4 O at 1.51–1.56 Å
   O: 1 P at 1.51–1.56 Å, 0 to 1 Mn at 1.89–1.97 Å, 0 to 2 Li at 1.99–2.25 Å, 0 to 1 V at 1.92–2.00 Å
   F: 1 Li at 1.81–1.88 Å, 0 to 2 V at 1.96–2.00 Å, 0 to 2 Mn at 2.04–2.11 Å
e) P-1, 171.3 Å³ per formula unit, relative energy 1 meV/atom
   Li: 1 F at 1.84 Å, 4 O at 1.99–2.24 Å
   Mn: 4 O at 1.90–1.96 Å, 2 F at 2.08–2.11 Å
   V: 4 O at 1.93–2.02 Å, 2 F at 1.94–1.97 Å
   P: 4 O at 1.51–1.56 Å
   O: 1 P at 1.51–1.56 Å, 0 to 1 Mn at 1.90–1.96 Å, 0 to 2 Li at 1.99–2.24 Å, 0 to 1 V at 1.93–2.02 Å
   F: 1 Li at 1.84 Å, 1 V at 1.94–1.97 Å, 1 Mn at 2.08–2.11 Å
f) P-1, 177.0 Å³ per formula unit, relative energy 4 meV/atom
   Li: 1 F at 1.88 Å, 3 O at 1.91–2.04 Å
   Mn: 4 O at 2.10–2.15 Å, 2 F at 2.14 Å
   V: 4 O at 1.80–2.01 Å, 2 F at 1.91 Å
   P: 4 O at 1.51–1.58 Å
   O: 1 P at 1.51–1.58 Å, 0 to 1 Li at 1.91–2.04 Å, 0 to 1 Mn at 2.10–2.15 Å, 0 to 1 V at 1.80–2.01 Å
   F: 1 Li at 1.88 Å, 1 V at 1.91 Å, 1 Mn at 2.14 Å
g) P-1, 170.8 Å³ per formula unit, relative energy 3 meV/atom
   Li: 1 F at 1.80–1.87 Å, 4 O at 2.00–2.20 Å
   Mn: 4 O at 1.89–1.98 Å, 2 F at 2.03–2.09 Å
   V: 4 O at 1.93–1.99 Å, 2 F at 1.96–2.00 Å
   P: 4 O at 1.51–1.56 Å
   O: 1 P at 1.51–1.56 Å, 0 to 1 V at 1.93–1.99 Å, 0 to 2 Li at 2.00–2.20 Å, 0 to 1 Mn at 1.89–1.98 Å
   F: 1 Li at 1.80–1.87 Å, 0 to 2 V at 1.96–2.00 Å, 0 to 2 Mn at 2.03–2.09 Å
h) P1, 171.0 Å³ per formula unit, relative energy 3 meV/atom
   Li: 1 F at 1.81–1.88 Å, 4 O at 1.98–2.25 Å
   Mn: 4 O at 1.89–1.97 Å, 2 F at 2.03–2.10 Å
   V: 4 O at 1.93–2.01 Å, 2 F at 1.95–2.01 Å
   P: 4 O at 1.51–1.56 Å
   O: 1 P at 1.51–1.56 Å, 0 to 1 V at 1.93–2.01 Å, 0 to 2 Li at 1.98–2.25 Å, 0 to 1 Mn at 1.89–1.97 Å
   F: 1 Li at 1.81–1.88 Å, 0 to 2 V at 1.95–2.01 Å, 0 to 2 Mn at 2.03–2.10 Å

* * *

Median bond lengths in relaxed crystals

bond     neighbours  average length, median (Å)  average length, middle 80% (Å)  crystals  example
V(V)–F   6           1.77                        1.76–1.80                       17        LiVF6
Nb(V)–F  6           1.89                        1.89–1.95                       7         LiNbF6
Ta(V)–F  6           1.90                        1.90–1.95                       7         LiTaF6

* * *

Crystal structures of Li2VO2F2 (±1.1 kcal/mol)

A) P2_1/m, 69.3 Å³ per formula unit, relative energy 1.4 kcal/mol; a = 6.177 Å, b = 3.781 Å, c = 6.518 Å, β = 114.4 °
   Li: 2 to 3 F at 1.81–1.95 Å, 2 to 3 O at 1.99–2.29 Å
   V: 4 O at 1.68–2.06 Å, 2 F at 1.96–1.98 Å
   O: 1 to 3 V at 1.68–2.06 Å, 1 to 4 Li at 1.99–2.29 Å
   F: 2 to 3 Li at 1.81–1.95 Å, 1 V at 1.96–1.98 Å

B) P2, 69.9 Å³ per formula unit, relative energy 0.6 kcal/mol; a = 5.891 Å, b = 5.809 Å, c = 8.172 Å, β = 90.5 °
   Li: 2 to 6 F at 1.88–2.20 Å, 0 to 4 O at 1.91–2.14 Å
   V: 2 to 4 O at 1.67–2.08 Å, 2 to 4 F at 1.92–2.13 Å, 0 to 2 V at 2.74 Å
   O: 1 to 2 V at 1.67–2.08 Å, 2 to 3 Li at 1.91–2.14 Å
   F: 2 to 3 Li at 1.88–2.20 Å, 1 to 2 V at 1.92–2.13 Å

C) P1, 68.4 Å³ per formula unit, relative energy 3.2 kcal/mol; a = 5.156 Å, b = 5.168 Å, c = 10.275 Å, α = 89.6 °, β = 88.8 °, γ = 89.6 °
   Li: 2 to 3 F at 1.86–2.34 Å, 1 to 3 O at 1.93–2.19 Å
   V: 3 to 4 O at 1.67–2.10 Å, 2 to 3 F at 1.95–2.26 Å, 0 to 1 V at 2.76 Å
   O: 1 to 2 V at 1.67–2.10 Å, 1 to 3 Li at 1.93–2.19 Å
   F: 1 to 3 Li at 1.86–2.34 Å, 1 to 2 V at 1.95–2.26 Å

D) Cc, 68.9 Å³ per formula unit, relative energy 0.7 kcal/mol; a = 10.156 Å, b = 5.769 Å, c = 10.174 Å, β = 112.3 °
   Li: 2 to 4 F at 1.88–2.03 Å, 2 O at 1.93–2.20 Å
   V: 4 O at 1.70–2.14 Å, 2 F at 1.96–1.99 Å, 2 V at 2.83–2.86 Å
   O: 2 V at 1.70–2.14 Å, 2 Li at 1.93–2.20 Å
   F: 3 Li at 1.88–2.03 Å, 1 V at 1.96–1.99 Å

E) C2, 68.6 Å³ per formula unit, relative energy 0.0 kcal/mol; a = 7.955 Å, b = 8.422 Å, c = 5.662 Å, β = 133.6 °
   Li: 2 to 4 F at 1.88–2.02 Å, 2 O at 1.95–2.13 Å
   V: 4 O at 1.74–2.06 Å, 2 F at 1.97 Å, 1 V at 2.82 Å
   O: 2 V at 1.74–2.06 Å, 2 Li at 1.95–2.13 Å
   F: 3 Li at 1.88–2.02 Å, 1 V at 1.97 Å

F) P2/c, 66.8 Å³ per formula unit, relative energy 4.4 kcal/mol; a = 4.967 Å, b = 5.765 Å, c = 4.929 Å, β = 108.8 °
   Li: 2 to 4 F at 1.87–2.00 Å, 2 to 4 O at 2.03–2.25 Å
   V: 4 O at 1.82–1.94 Å, 2 F at 2.00 Å, 2 V at 2.82 Å
   O: 2 V at 1.82–1.94 Å, 3 Li at 2.03–2.25 Å
   F: 3 Li at 1.87–2.00 Å, 1 V at 2.00 Å

* * *

Crystal structures of Li3VF6 (±7 meV/atom)

A) C2/c, 101.0 Å³ per formula unit, energy above the lowest 0 meV/atom
   Li: 4 to 6 F at 1.82–2.30 Å
   V: 6 F at 1.90–1.98 Å
   F: 2 to 3 Li at 1.82–2.30 Å, 1 V at 1.90–1.98 Å

B) P2_1/c, 96.8 Å³ per formula unit, energy above the lowest 28 meV/atom
   Li: 4 to 6 F at 1.90–2.17 Å
   V: 6 F at 1.91–1.98 Å
   F: 2 to 3 Li at 1.90–2.17 Å, 1 V at 1.91–1.98 Å

C) Pna2_1, 99.0 Å³ per formula unit, energy above the lowest 6 meV/atom
   Li: 5 to 6 F at 1.85–2.36 Å
   V: 6 F at 1.90–1.98 Å
   F: 1 V at 1.90–1.98 Å, 2 to 4 Li at 1.85–2.36 Å

* * *

Mixtures of solids and their lowest-energy products at 0 K

VF5 + PuF4: no products of lower energy found
RhF3 + Xe: no products of lower energy found
Cs2O + Pm2O3: no products of lower energy found
ReF7 + TlF3: no products of lower energy found
3 Rb2O + 2 Gd -> 6 Rb + Gd2O3   −867 ± 20 kJ/mol
Rb2S + RuS2: no products of lower energy found